Er–Se compounds (calculated, from a machine-learned potential, ±0.03 eV per atom of the compound)

compound  Se per Er  formation energy per Er (eV)  formation energy per Se (eV)
ErSe      1.00       -4.00                         -4.00
Er2Se3    1.50       -5.40                         -3.60
ErSe2     2.00       -5.44                         -2.72

2 ErSe + Se -> Er2Se3: -2.81 ± 0.19 eV, or -2.81 per Se
Er2Se3 + Se → 2 ErSe2: -0.08 ± 0.2 eV, or -0.08 per Se

Coordination of Er by Se alone, 79 crystal sites

neighbours  share
6           75%
8           11%
7           10%
4           3%
other       1%

Lowest-energy products of mixtures of solids, 0 K

Er2Se3 + PdSe2: no products of lower energy found
LiCl + PrCl3: no products of lower energy found
2 ScI3 + 3 Eu -> 2 Sc + 3 EuI2   −670 ± 20 kJ/mol
3 CdBr2 + 2 Pm -> 3 Cd + 2 PmBr3   −677 ± 20 kJ/mol
LaN + Cr: no products of lower energy found
2 USe3 + Os -> OsSe2 + 2 USe2   −24 ± 30 kJ/mol
ZrO2 + Cr: no products of lower energy found
6 TiSe2 + 8 Er -> Er2Se3 + 6 ErSe + 3 Ti2Se   −2049 ± 100 kJ/mol

Er2Se3 + OsSe2: no products of lower energy found
OsSe2 + MoSe2: no products of lower energy found
TcF4 + Ti -> Tc + TiF4   -165 ± 3 kcal/mol
2 TbI3 + 3 Sr -> 2 Tb + 3 SrI2   -130 ± 5 kcal/mol
BiF3 + Al -> Bi + AlF3   -144 ± 2 kcal/mol
ZnI2 + ScI3: no products of lower energy found
Hg2F2 + GeF4: no products of lower energy found
3 PbCl4 + 4 Ac -> 3 Pb + 4 AcCl3   -812 ± 9 kcal/mol
BBr3 + GaBr3: no products of lower energy found
Sc2O3 + Ac2O3 -> 2 AcScO3   -3 ± 4 kcal/mol

Er2Se3 + HgSe: no products of lower energy found
MnCl2 + Ca -> Mn + CaCl2   -3.18 ± 0.08 eV
GeF4 + VF5: no products of lower energy found
CoF3 + HF: no products of lower energy found
2 SrO + PbO2 -> Sr2PbO4   -1.19 ± 0.12 eV
As2Se3 + Ga2Se3: no products of lower energy found

Er2Se3O12 polymorphs (±7 meV/atom)

A) P1, 295.6 Å³ per formula unit, relative energy 176 meV/atom; a = 6.652 Å, b = 6.991 Å, c = 7.000 Å, α = 65.3 °, β = 89.5 °, γ = 89.4 °
   Er: 8 O at 2.19–2.77 Å
   Se: 3 to 4 O at 1.63–1.89 Å
   O: 0 to 1 Se at 1.63–1.89 Å, 1 to 2 Er at 2.19–2.77 Å, 0 to 1 O at 1.49 Å
B) C2, 268.3 Å³ per formula unit, relative energy 0 meV/atom; a = 12.350 Å, b = 6.748 Å, c = 6.506 Å, β = 98.2 °
   Er: 7 O at 2.24–2.42 Å
   Se: 3 to 4 O at 1.63–1.72 Å
   O: 0 to 1 Se at 1.63–1.72 Å, 0 to 2 Er at 2.24–2.42 Å, 0 to 1 O at 1.21 Å

Er2Se3 polymorphs (±0.8 kcal/mol)

A) Fddd, 139.2 Å³ per formula unit, relative energy 0.0 kcal/mol; a = 8.116 Å, b = 11.354 Å, c = 24.163 Å; origin choice 2
   Er (0.375, 0.375, 0.628): 6 Se at 2.81–2.84 Å
   Er (0.875, 0.875, 0.291): 6 Se at 2.81–2.84 Å
   Se (0.867, 0.123, 0.294): 4 Er at 2.81–2.84 Å
   Se (0.883, 0.125, 0.625): 4 Er at 2.83 Å

B) I-42d, 117.8 Å³ per formula unit, relative energy 4.5 kcal/mol; a = 8.566 Å, c = 25.680 Å
   Er (0.261, 0.363, 0.711): 8 Se at 2.80–3.27 Å
   Er (0.000, 0.000, 0.665): 8 Se at 2.83–3.11 Å
   Er (0.384, 0.750, 0.625): 8 Se at 2.84–3.20 Å
   Se (0.683, 0.931, 0.644): 5 Er at 2.81–3.09 Å
   Se (0.064, 0.681, 0.685): 6 Er at 2.83–3.27 Å
   Se (0.678, 0.921, 0.983): 5 Er at 2.80–3.11 Å

C) P-4m2, 122.0 Å³ per formula unit, relative energy 3.3 kcal/mol; a = 3.920 Å, c = 7.936 Å
   Er (0.000, 0.500, 0.763): 7 Se at 2.86–2.95 Å
   Se (0.500, 0.000, 0.865): 5 Er at 2.89–2.95 Å
   Se (0.000, 0.000, 0.500): 4 Er at 2.86 Å

Lowest-energy products of mixtures of solids, 0 K

Er2Se3 + CaSe: no products of lower energy found

YCl3 + RuCl3: no products of lower energy found

Er2Se3 + Th ⟶ 2 ErSe + ThSe
Formation energies (eV): Er2Se3 -10.80; Th 0.00; ErSe -4.00; ThSe -3.46.
ΔE = 2×(-4.00) + 1×(-3.46) − 1×(-10.80) − 1×(0.00) = -0.66 ± 0.2 eV

Na2O + 2 Li ⟶ 2 Na + Li2O
Formation energies (eV): Na2O -4.29; Li 0.00; Na 0.00; Li2O -6.23.
ΔE = 2×(0.00) + 1×(-6.23) − 1×(-4.29) − 2×(0.00) = -1.94 ± 0.1 eV

TbF3 + MoF6: no products of lower energy found

TbI3 + 3 Na ⟶ Tb + 3 NaI
Formation energies (eV): TbI3 -6.008; Na 0.000; Tb 0.000; NaI -3.005.
ΔE = 1×(0.000) + 3×(-3.005) − 1×(-6.008) − 3×(0.000) ≈ -3.01 ± 0.14 eV

TlI + TbI3: no products of lower energy found

KBr + Cd: no products of lower energy found

MnF2 + IrF3: no products of lower energy found

EuBr2 + AsBr3: no products of lower energy found

IrI3 + ZrI4: no products of lower energy found

US3 + RuS2: no products of lower energy found

Er2Si2O7 polymorphs (±1.7 kcal/mol)

1) C2/m, 140.3 Å³ per formula unit, energy above the lowest 0.0 kcal/mol; a = 6.836 Å, b = 8.913 Å, c = 4.703 Å, β = 101.7 °
   Er (0.000, 0.306, 0.000): 6 O at 2.23–2.29 Å
   Si (0.719, 0.500, 0.413): 4 O at 1.62 Å
   O (0.264, 0.650, 0.778): 1 Si at 1.63 Å, 2 Er at 2.23–2.29 Å
   O (0.500, 0.500, 0.500): 2 Si at 1.63 Å
   O (0.119, 0.500, 0.284): 1 Si at 1.62 Å, 2 Er at 2.23 Å
2) P2_1/c, 138.8 Å³ per formula unit, energy above the lowest 0.3 kcal/mol; a = 4.672 Å, b = 10.774 Å, c = 5.546 Å, β = 96.0 °
   Er (0.110, 0.151, 0.906): 6 O at 2.23–2.30 Å
   Si (0.640, 0.112, 0.355): 4 O at 1.62–1.63 Å
   O (0.380, 0.203, 0.246): 1 Si at 1.62 Å, 2 Er at 2.23–2.26 Å
   O (0.877, 0.183, 0.539): 1 Si at 1.62 Å, 2 Er at 2.23–2.26 Å
   O (0.500, 0.500, 0.000): 2 Si at 1.63 Å
   O (0.795, 0.449, 0.632): 1 Si at 1.63 Å, 2 Er at 2.23–2.30 Å